# Crystal structures (computed, from a machine-learned potential, ±3 kJ/mol per atom)

### Pr4PClO8
Space group Pmn2_1 (No. 31), 28 atoms in the conventional cell
Cell: a = 12.854 Å, b = 5.850 Å, c = 5.789 Å
Pr ×4; neighbours 6 O at 2.33–2.57 Å, 1 Cl at 3.26 Å
Pr ×4; neighbours 7 O at 2.34–3.11 Å, 1 Cl at 3.35 Å
P ×2; neighbours 4 O at 1.53 Å
Cl ×2; neighbours 4 Pr at 3.26–3.35 Å
O ×4; neighbours 4 Pr at 2.33–2.35 Å
O ×4; neighbours 4 Pr at 2.33–2.36 Å
O ×2; neighbours 1 P at 1.54 Å, 2 Pr at 2.44 Å
O ×4; neighbours 1 P at 1.53 Å, 3 Pr at 2.57–3.11 Å
O ×2; neighbours 1 P at 1.54 Å, 2 Pr at 2.48 Å
Volume 217.7 Å³ per formula unit, formation energy -4737 kJ/mol

### CuBr2
Space group C2/m (No. 12), 6 atoms in the conventional cell
Cell: a = 7.091 Å, b = 3.473 Å, c = 6.938 Å, β = 118.65 °
Cu ×2; neighbours 6 Br at 2.41–3.09 Å
Br ×4; neighbours 3 Cu at 2.41–3.09 Å
Volume 75.0 Å³ per formula unit, formation energy -124 kJ/mol